# Relaxed crystal structures (calculated, machine-learned potential, ±1.2 kcal/mol per atom)

Hg3N2Cl8O
Space group P1 (No. 1), 14 atoms in the conventional cell
Cell: a = 3.975 Å, b = 9.272 Å, c = 10.162 Å, α = 91.70 °, β = 90.49 °, γ = 96.75 °
Hg ×1 at 0.0409 0.9267 0.9624; neighbours 5 Cl at 2.28–3.19 Å
Hg ×1 at 0.6391 0.3338 0.5772; neighbours 5 Cl at 2.28–3.23 Å
Hg ×1 at 0.4948 0.7416 0.4427; neighbours 6 Cl at 2.31–3.22 Å
N ×1 at 0.0911 0.4523 0.0436; neighbours 1 N at 1.10 Å
N ×1 at 0.9009 0.4329 0.1208; neighbours 1 N at 1.10 Å
Cl ×1 at 0.1640 0.9367 0.6567; neighbours 2 Hg at 3.15–3.18 Å
Cl ×1 at 0.6813 0.1008 0.2763; neighbours 1 O at 1.57 Å
Cl ×1 at 0.3054 0.4042 0.4098; neighbours 3 Hg at 2.30–3.17 Å
Cl ×1 at 0.8271 0.6802 0.6189; neighbours 3 Hg at 2.34–3.23 Å
Cl ×1 at 0.0064 0.2833 0.7387; neighbours 2 Hg at 2.28–3.01 Å
Cl ×1 at 0.1069 0.7809 0.2814; neighbours 2 Hg at 2.31–2.94 Å
Cl ×1 at 0.4395 0.1252 0.9911; neighbours 2 Hg at 2.29–3.19 Å
Cl ×1 at 0.6171 0.7376 0.9543; neighbours 2 Hg at 2.28–3.04 Å
O ×1 at 0.6854 0.0638 0.4260; neighbours 1 Cl at 1.57 Å
Volume 371.7 Å³ per formula unit, formation energy -118 kcal/mol

---

TiIr
Space group P4/mmm (No. 123), 2 atoms in the conventional cell
Cell: a = 2.915 Å, c = 3.473 Å
Ti ×1 at 0.0000 0.0000 0.5000; neighbours 8 Ir at 2.70 Å, 6 Ti at 2.92–3.47 Å
Ir ×1 at 0.5000 0.5000 0.0000; neighbours 8 Ti at 2.70 Å, 6 Ir at 2.92–3.47 Å
Volume 29.5 Å³ per formula unit, formation energy -38 kcal/mol

---

Cs2ZrI6
Space group Fm-3m (No. 225), 36 atoms in the conventional cell
Cell: a = 11.508 Å
Cs ×8 at 0.7500 0.7500 0.7500; neighbours 12 I at 4.07 Å
Zr ×4 at 0.0000 0.0000 0.5000; neighbours 6 I at 2.85 Å
I ×24 at 0.2473 0.0000 0.5000; neighbours 1 Zr at 2.85 Å, 4 Cs at 4.07 Å
Volume 381.0 Å³ per formula unit, formation energy -302 kcal/mol

---

Mn3ReO6
Space group P2_1 (No. 4), 20 atoms in the conventional cell
Cell: a = 5.271 Å, b = 5.359 Å, c = 7.687 Å, β = 90.31 °
Mn ×2 at 0.2505 0.0007 0.2503; neighbours 6 O at 2.06–2.20 Å
Mn ×2 at 0.7531 0.9539 0.5092; neighbours 6 O at 2.09–2.64 Å
Mn ×2 at 0.2486 0.5483 0.0096; neighbours 7 O at 2.09–2.69 Å
Re ×2 at 0.7480 0.5001 0.2493; neighbours 6 O at 1.87–1.97 Å
O ×2 at 0.9009 0.7986 0.1788; neighbours 1 Re at 1.87 Å, 3 Mn at 2.12–2.62 Å
O ×2 at 0.4021 0.7008 0.6774; neighbours 1 Re at 1.88 Å, 3 Mn at 2.11–2.64 Å
O ×2 at 0.0591 0.3264 0.1917; neighbours 1 Re at 1.94 Å, 4 Mn at 2.06–2.69 Å
O ×2 at 0.5656 0.1695 0.6952; neighbours 1 Re at 1.94 Å, 3 Mn at 2.06–2.55 Å
O ×2 at 0.3720 0.9281 0.9872; neighbours 1 Re at 1.96 Å, 3 Mn at 2.10–2.16 Å
O ×2 at 0.8687 0.5734 0.4866; neighbours 1 Re at 1.97 Å, 3 Mn at 2.09–2.16 Å
Volume 108.5 Å³ per formula unit, formation energy -430 kcal/mol

---

NaTaSiGeP2O12
Space group Cc (No. 9), 216 atoms in the conventional cell
Cell: a = 14.702 Å, b = 8.497 Å, c = 21.804 Å, β = 90.37 °
Na ×4 at 0.0067 0.0061 0.4962; neighbours 6 O at 2.32–2.63 Å
Na ×4 at 0.6666 0.9932 0.8298; neighbours 6 O at 2.31–2.60 Å
Na ×4 at 0.3381 0.9977 0.1627; neighbours 6 O at 2.30–2.68 Å
Ta ×4 at 0.4998 0.4967 0.6417; neighbours 6 O at 1.88–1.98 Å
Ta ×4 at 0.6667 0.0021 0.9750; neighbours 6 O at 1.88–1.98 Å
Ta ×4 at 0.3305 0.9968 0.3081; neighbours 6 O at 1.85–2.03 Å
Si ×4 at 0.8533 0.1311 0.2521; neighbours 4 O at 1.60–1.64 Å
Si ×4 at 0.6748 0.7123 0.5852; neighbours 4 O at 1.60–1.63 Å
Si ×4 at 0.1850 0.1307 0.9179; neighbours 4 O at 1.60–1.62 Å
Ge ×4 at 0.4987 0.5018 0.3552; neighbours 6 O at 1.78–1.94 Å
Ge ×4 at 0.6687 0.9937 0.6886; neighbours 6 O at 1.78–1.93 Å
Ge ×4 at 0.3293 0.9965 0.0218; neighbours 6 O at 1.79–1.93 Å
P ×4 at 0.5060 0.2170 0.2512; neighbours 4 O at 1.51–1.54 Å
P ×4 at 0.6374 0.6586 0.2505; neighbours 4 O at 1.51–1.54 Å
P ×4 at 0.5217 0.1283 0.5838; neighbours 4 O at 1.51–1.54 Å
P ×4 at 0.8053 0.1538 0.5848; neighbours 4 O at 1.51–1.54 Å
P ×4 at 0.3419 0.7142 0.9185; neighbours 4 O at 1.51–1.55 Å
P ×4 at 0.4703 0.1500 0.9177; neighbours 4 O at 1.51–1.54 Å
O ×4 at 0.5188 0.3178 0.3082; neighbours 1 P at 1.52 Å, 1 Ge at 1.89 Å
O ×4 at 0.9010 0.0628 0.3126; neighbours 1 Si at 1.60 Å, 1 Ge at 1.78 Å
O ×4 at 0.5814 0.6228 0.3068; neighbours 1 P at 1.51 Å, 1 Ge at 1.92 Å
O ×4 at 0.4933 0.6846 0.6930; neighbours 1 P at 1.53 Å, 1 Ta at 1.95 Å
O ×4 at 0.1009 0.9205 0.6923; neighbours 1 P at 1.53 Å, 1 Ta at 1.96 Å
O ×4 at 0.4153 0.3944 0.6922; neighbours 1 Si at 1.61 Å, 1 Ta at 1.88 Å
O ×4 at 0.6853 0.8197 0.6450; neighbours 1 Si at 1.60 Å, 1 Ge at 1.78 Å
O ×4 at 0.5669 0.0623 0.6410; neighbours 1 P at 1.52 Å, 1 Ge at 1.91 Å
O ×4 at 0.7481 0.1235 0.6413; neighbours 1 P at 1.52 Å, 1 Ge at 1.91 Å
O ×4 at 0.6578 0.1821 0.0244; neighbours 1 Si at 1.62 Å, 1 Ta at 1.88 Å
O ×4 at 0.7638 0.9166 0.0265; neighbours 1 P at 1.53 Å, 1 Ta at 1.95 Å
O ×4 at 0.5791 0.8904 0.0261; neighbours 1 P at 1.53 Å, 1 Ta at 1.96 Å
O ×4 at 0.3533 0.8119 0.9764; neighbours 1 P at 1.52 Å, 1 Ge at 1.89 Å
O ×4 at 0.2330 0.0584 0.9775; neighbours 1 Si at 1.60 Å, 1 Ge at 1.79 Å
O ×4 at 0.4141 0.1121 0.9738; neighbours 1 P at 1.52 Å, 1 Ge at 1.91 Å
O ×4 at 0.3278 0.1868 0.3613; neighbours 1 P at 1.52 Å, 1 Ta at 1.99 Å
O ×4 at 0.4321 0.9222 0.3587; neighbours 1 P at 1.53 Å, 1 Ta at 1.96 Å
O ×4 at 0.2463 0.8964 0.3572; neighbours 1 Si at 1.62 Å, 1 Ta at 1.85 Å
O ×4 at 0.4257 0.3885 0.4131; neighbours 1 P at 1.51 Å, 1 Ge at 1.92 Å, 1 Na at 2.38 Å
O ×4 at 0.4780 0.6733 0.4122; neighbours 1 P at 1.51 Å, 1 Ge at 1.94 Å, 1 Na at 2.35 Å
O ×4 at 0.0890 0.9538 0.4084; neighbours 1 Si at 1.60 Å, 1 Ge at 1.80 Å, 1 Na at 2.32 Å
O ×4 at 0.5853 0.5994 0.5880; neighbours 1 Si at 1.63 Å, 1 Ta at 1.93 Å, 1 Na at 2.44 Å
O ×4 at 0.5084 0.3079 0.5888; neighbours 1 P at 1.54 Å, 1 Ta at 1.98 Å, 1 Na at 2.63 Å
O ×4 at 0.8999 0.0757 0.5889; neighbours 1 P at 1.54 Å, 1 Ta at 1.98 Å, 1 Na at 2.63 Å
O ×4 at 0.5888 0.8877 0.7451; neighbours 1 P at 1.51 Å, 1 Ge at 1.93 Å, 1 Na at 2.34 Å
O ×4 at 0.6405 0.1646 0.7424; neighbours 1 P at 1.51 Å, 1 Ge at 1.91 Å, 1 Na at 2.43 Å
O ×4 at 0.7566 0.9526 0.7450; neighbours 1 Si at 1.60 Å, 1 Ge at 1.81 Å, 1 Na at 2.31 Å
O ×4 at 0.7564 0.1084 0.9217; neighbours 1 P at 1.55 Å, 1 Ta at 1.98 Å, 1 Na at 2.59 Å
O ×4 at 0.6742 0.8207 0.9213; neighbours 1 Si at 1.62 Å, 1 Ta at 1.94 Å, 1 Na at 2.48 Å
O ×4 at 0.5665 0.0777 0.9220; neighbours 1 P at 1.54 Å, 1 Ta at 1.97 Å, 1 Na at 2.60 Å
O ×4 at 0.2658 0.8891 0.0788; neighbours 1 Si at 1.60 Å, 1 Ge at 1.81 Å, 1 Na at 2.30 Å
O ×4 at 0.3179 0.1705 0.0780; neighbours 1 P at 1.51 Å, 1 Ge at 1.93 Å, 1 Na at 2.38 Å
O ×4 at 0.4308 0.9528 0.0758; neighbours 1 P at 1.51 Å, 1 Ge at 1.93 Å, 1 Na at 2.37 Å
O ×4 at 0.4198 0.1155 0.2549; neighbours 1 P at 1.54 Å, 1 Ta at 2.03 Å, 1 Na at 2.54 Å
O ×4 at 0.3420 0.8232 0.2540; neighbours 1 Si at 1.64 Å, 1 Ta at 1.90 Å, 1 Na at 2.48 Å
O ×4 at 0.2351 0.0940 0.2563; neighbours 1 P at 1.54 Å, 1 Ta at 1.98 Å, 1 Na at 2.68 Å
Volume 227.0 Å³ per formula unit, formation energy -1099 kcal/mol

---

Sr2MgCuO3
Space group Pmm2 (No. 25), 7 atoms in the conventional cell
Cell: a = 3.466 Å, b = 3.835 Å, c = 8.020 Å
Sr ×1 at 0.0000 0.5000 0.3146; neighbours 7 O at 2.60–2.82 Å
Sr ×1 at 0.5000 0.0000 0.6455; neighbours 5 O at 2.35–2.59 Å
Mg ×1 at 0.0000 0.5000 0.9139; neighbours 3 O at 1.99–2.00 Å
Cu ×1 at 0.5000 0.0000 0.0686; neighbours 3 O at 1.93–2.27 Å
O ×1 at 0.5000 0.5000 0.0391; neighbours 2 Cu at 1.93 Å, 2 Mg at 2.00 Å, 2 Sr at 2.81 Å
O ×1 at 0.0000 0.5000 0.6663; neighbours 1 Mg at 1.99 Å, 5 Sr at 2.59–2.82 Å
O ×1 at 0.5000 0.0000 0.3522; neighbours 1 Cu at 2.27 Å, 5 Sr at 2.35–2.60 Å
Volume 106.6 Å³ per formula unit, formation energy -355 kcal/mol

---

MgYS3
Space group C2/m (No. 12), 20 atoms in the conventional cell
Cell: a = 7.721 Å, b = 11.340 Å, c = 6.665 Å, β = 119.90 °
Y ×4 at 0.2797 0.5000 0.7512; neighbours 6 S at 2.66–2.89 Å
Mg ×4 at 0.0000 0.6612 0.0000; neighbours 6 S at 2.50–2.92 Å
S ×8 at 0.0746 0.8485 0.8479; neighbours 2 Mg at 2.54–2.92 Å, 2 Y at 2.66–2.89 Å
S ×4 at 0.0827 0.5000 0.2902; neighbours 2 Mg at 2.50 Å, 2 Y at 2.66 Å
Volume 126.5 Å³ per formula unit, formation energy -169 kcal/mol

---

Rh3Pt
Space group Pm-3m (No. 221), 4 atoms in the conventional cell
Cell: a = 3.818 Å
Pt ×1 at 0.5000 0.5000 0.5000; neighbours 12 Rh at 2.70 Å
Rh ×3 at 0.5000 0.0000 0.0000; neighbours 4 Pt at 2.70 Å, 8 Rh at 2.70 Å
Volume 55.7 Å³ per formula unit, formation energy -2 kcal/mol